## NiFeP2O8 polymorphs (calculated, from a machine-learned potential, ±8 kJ/mol)

A) P2_1/m, 127.1 Å³ per formula unit, energy above the lowest 0.0 kJ/mol
   Fe: 6 O at 1.92–2.11 Å
   Ni: 6 O at 1.82–2.13 Å
   P: 4 O at 1.50–1.57 Å
   O: 1 P at 1.50–1.57 Å, 0 to 1 Ni at 1.82–2.13 Å, 0 to 1 Fe at 1.92–2.11 Å

B) P1, 135.2 Å³ per formula unit, energy above the lowest 57.1 kJ/mol
   Fe: 6 O at 1.85–2.14 Å
   Ni: 6 O at 1.82–2.15 Å
   P: 4 O at 1.48–1.59 Å
   O: 1 P at 1.48–1.59 Å, 0 to 1 Ni at 1.82–2.15 Å, 0 to 2 Fe at 1.85–2.14 Å

C) R3, 136.8 Å³ per formula unit, energy above the lowest 18.1 kJ/mol
   Fe: 6 O at 1.87–2.04 Å
   Ni: 6 O at 1.85–2.11 Å
   P: 4 O at 1.50–1.58 Å
   O: 1 P at 1.50–1.58 Å, 0 to 1 Fe at 1.87–2.04 Å, 0 to 2 Ni at 1.85–2.11 Å

---

## NiFeS2 polymorphs (±7 meV/atom)

1) Imm2, 94.7 Å³ per formula unit, energy above the lowest 281 meV/atom
   Fe: 4 S at 2.24–2.26 Å
   Fe: 4 S at 2.30 Å, 1 Fe at 2.56 Å
   Ni: 4 S at 2.23–2.25 Å
   Ni: 4 S at 2.23 Å
   S: 3 Fe at 2.24–2.30 Å, 1 Ni at 2.25 Å
   S: 3 Ni at 2.23 Å, 1 Fe at 2.26 Å
   S: 2 Ni at 2.23 Å, 2 Fe at 2.25–2.31 Å

2) P-3m1, 57.2 Å³ per formula unit, energy above the lowest 0 meV/atom
   Fe: 6 S at 2.46 Å
   Ni: 6 S at 2.39 Å
   S: 3 Ni at 2.39 Å, 3 Fe at 2.46 Å